# Lowest-energy products of mixtures of solids, 0 K (calculated)

Gd2Te3 + CdTe: no products of lower energy found

4 InI3 + 3 Hf = 4 In + 3 HfI4
Formation energies (kcal/mol): InI3 -53.5; Hf 0.0; In 0.0; HfI4 -118.6.
ΔE = 4×(0.0) + 3×(-118.6) − 4×(-53.5) − 3×(0.0) ≈ -142 ± 9 kcal/mol

UO3 + TcO2: no products of lower energy found

AcN + Be3N2: no products of lower energy found

NdF3 + HfF4: no products of lower energy found

GaBr3 + TiBr4: no products of lower energy found

---

H2S + PdS: no products of lower energy found
Pr2O3 + Bi: no products of lower energy found

---

3 GeI4 + 4 Y → 3 Ge + 4 YI3   -489 ± 9 kcal/mol
GaI3 + CsI: no products of lower energy found
2 HgBr2 + W → Hg2Br2 + WBr2   -4 ± 3 kcal/mol
ErN + Ge3N4: no products of lower energy found
EuBr2 + Ga: no products of lower energy found
2 Ce2O3 + RuO2 → Ru + 4 CeO2   -116 ± 6 kcal/mol
HfF4 + YbF3: no products of lower energy found
PuO2 + CeO2: no products of lower energy found
Ce2Se3 + MnSe: no products of lower energy found
Cr2O3 + Rh2O3: no products of lower energy found

---

CdF2 + CoF2: no products of lower energy found
TbF3 + Zr: no products of lower energy found
4 TlCl3 + 3 Zr → 4 Tl + 3 ZrCl4   -1713 ± 40 kJ/mol
3 HfBr4 + 4 Lu → 3 Hf + 4 LuBr3   -947 ± 40 kJ/mol